Relaxed crystal structure (computed, ±0.05 eV/atom)

### Mg149Zn
Space group P-6m2 (No. 187), 150 atoms in the conventional cell
Cell: a = 15.869 Å, c = 15.554 Å
Mg ×6 at 0.8635 0.3343 0.0000
Mg ×3 at 0.0657 0.5329 0.0000
Mg ×3 at 0.2666 0.5333 0.0000
Mg ×3 at 0.8659 0.7318 0.0000
Mg ×6 at 0.0661 0.7328 0.0000
Mg ×3 at 0.8665 0.9333 0.0000
Mg ×6 at 0.7321 0.4641 0.1635
Mg ×12 at 0.7330 0.6655 0.1661
Mg ×6 at 0.9331 0.8663 0.1663
Mg ×6 at 0.1333 0.8667 0.1664
Mg ×2 at 0.3333 0.6667 0.1666
Mg ×12 at 0.1334 0.4667 0.1666
Mg ×6 at 0.9338 0.4669 0.1669
Mg ×2 at 0.6667 0.3333 0.3320
Mg ×12 at 0.4670 0.3332 0.3328
Mg ×12 at 0.2668 0.3333 0.3331
Mg ×6 at 0.8666 0.7332 0.3330
Mg ×6 at 0.2666 0.5333 0.3333
Mg ×6 at 0.8667 0.9334 0.3331
Mg ×6 at 0.4667 0.5333 0.3333
Mg ×3 at 0.7332 0.4665 0.5000
Mg ×3 at 0.5334 0.4666 0.5000
Mg ×6 at 0.3333 0.4666 0.5000
Mg ×6 at 0.7333 0.6665 0.5000
Mg ×1 at 0.3333 0.6667 0.5000
Mg ×3 at 0.9333 0.8666 0.5000
Mg ×3 at 0.1333 0.8667 0.5000
Zn ×1 at 0.6667 0.3333 0.0000
Volume 3392.1 Å³ per formula unit, formation energy 0.001 eV/atom